Relaxed crystal structures (computed, ±5 kJ/mol per atom)

Ni21B6Sn2
Space group Fm-3m (No. 225), 116 atoms in the conventional cell
Cell: a = 10.527 Å
Ni ×48 at 0.5000 0.8317 0.8317
Ni ×32 at 0.1149 0.8851 0.8851
Ni ×4 at 0.0000 0.0000 0.5000
Sn ×8 at 0.2500 0.2500 0.2500
B ×24 at 0.0000 0.0000 0.2279
Volume 291.7 Å³ per formula unit, formation energy -805 kJ/mol

Ni20B6Sn3
Space group Fm-3m (No. 225), 116 atoms in the conventional cell
Cell: a = 10.621 Å
Ni ×48 at 0.3294 0.8294 0.5000
Ni ×32 at 0.6147 0.8853 0.1147
Sn ×8 at 0.2500 0.7500 0.7500
Sn ×4 at 0.5000 0.0000 0.5000
B ×24 at 0.5000 0.0000 0.2247
Volume 299.5 Å³ per formula unit, formation energy -813 kJ/mol

SrNi12B6
Space group R-3m (No. 166), 57 atoms in the conventional cell
Cell: a = 9.550 Å, c = 7.396 Å
Sr ×3 at 0.0000 0.0000 0.0000
Ni ×18 at 0.0000 0.6317 0.5000
Ni ×18 at 0.0905 0.9095 0.3689
B ×18 at 0.1423 0.2846 0.6238
Volume 194.7 Å³ per formula unit, formation energy -587 kJ/mol

Relaxed crystal structures (±0.05 eV/atom)

TaNiB2
Space group Pnma (No. 62), 16 atoms in the conventional cell
Cell: a = 6.037 Å, b = 3.087 Å, c = 8.142 Å
Ta ×4 at 0.6331 0.2500 0.8673; neighbours 9 B at 2.40–2.54 Å, 5 Ni at 2.69–3.01 Å, 6 Ta at 3.09–3.57 Å
Ni ×4 at 0.9983 0.7500 0.8838; neighbours 5 B at 2.03–2.16 Å, 4 Ni at 2.44–3.09 Å, 5 Ta at 2.69–3.01 Å
B ×4 at 0.6717 0.2500 0.1670; neighbours 2 B at 1.79 Å, 2 Ni at 2.03 Å, 5 Ta at 2.42–2.54 Å
B ×4 at 0.7430 0.2500 0.5753; neighbours 2 B at 1.79 Å, 3 Ni at 2.13–2.16 Å, 4 Ta at 2.40–2.47 Å
Volume 37.9 Å³ per formula unit, formation energy -0.663 eV/atom

---

Ta3Ni20B6
Space group Fm-3m (No. 225), 116 atoms in the conventional cell
Cell: a = 10.538 Å
Ta ×4 at 0.5000 0.0000 0.5000; neighbours 12 Ni at 2.56 Å, 6 B at 2.81 Å
Ta ×8 at 0.7500 0.7500 0.7500; neighbours 16 Ni at 2.45–2.88 Å
Ni ×32 at 0.3843 0.3843 0.6157; neighbours 3 B at 2.13 Å, 9 Ni at 2.44–2.62 Å, 1 Ta at 2.45 Å
Ni ×48 at 0.1718 0.6718 0.5000; neighbours 2 B at 2.07 Å, 9 Ni at 2.33–2.62 Å, 3 Ta at 2.56–2.88 Å
B ×24 at 0.5000 0.5000 0.7338; neighbours 8 Ni at 2.07–2.13 Å, 1 Ta at 2.81 Å
Volume 292.5 Å³ per formula unit, formation energy -0.373 eV/atom
Same arrangement of atoms: Er3Pd20Si6, Ce3Pd20P6, Gd3Pd20P6, Mn3Ni20B6

---

Ta2Ni21B6
Space group Fm-3m (No. 225), 116 atoms in the conventional cell
Cell: a = 10.469 Å
Ta ×8 at 0.2500 0.7500 0.2500; neighbours 16 Ni at 2.43–2.87 Å
Ni ×4 at 0.0000 0.0000 0.0000; neighbours 12 Ni at 2.52 Å
Ni ×32 at 0.3843 0.8843 0.1157; neighbours 3 B at 2.10 Å, 9 Ni at 2.42–2.61 Å, 1 Ta at 2.43 Å
Ni ×48 at 0.1704 0.6704 0.5000; neighbours 2 B at 2.05 Å, 10 Ni at 2.36–2.61 Å, 2 Ta at 2.87 Å
B ×24 at 0.5000 0.5000 0.7325; neighbours 8 Ni at 2.05–2.10 Å
Volume 286.8 Å³ per formula unit, formation energy -0.328 eV/atom
Same arrangement of atoms: Ti2Co21B6, Zr2Ni21B6, Er2Ni21B6, Ce2Ni21B6